# Crystal structures (calculated, from a machine-learned potential, ±4 kJ/mol per atom)

K3TmF6
Space group Fm-3m (No. 225), 40 atoms in the conventional cell
Cell: a = 9.180 Å
K ×8 at 0.7500 0.7500 0.2500; neighbours 12 F at 3.25 Å
K ×4 at 0.0000 0.0000 0.5000; neighbours 6 F at 2.46 Å
Tm ×4 at 0.0000 0.5000 0.5000; neighbours 6 F at 2.13 Å
F ×24 at 0.7315 0.0000 0.5000; neighbours 1 Tm at 2.13 Å, 5 K at 2.46–3.25 Å
Volume 193.4 Å³ per formula unit, formation energy −3373 kJ/mol

---

KU6F25
Space group P6_3/mmc (No. 194), 64 atoms in the conventional cell
Cell: a = 8.075 Å, c = 16.412 Å
K ×2 at 0.6667 0.3333 0.2500; neighbours 12 F at 3.03–3.14 Å
U ×12 at 0.3339 0.1669 0.6130; neighbours 9 F at 2.27–2.48 Å
F ×4 at 0.0000 0.0000 0.5759; neighbours 3 U at 2.41 Å
F ×6 at 0.2932 0.1466 0.7500; neighbours 2 U at 2.27 Å
F ×12 at 0.3069 0.1535 0.1470; neighbours 2 U at 2.32 Å, 1 K at 3.03 Å
F ×12 at 0.0000 0.6740 0.5000; neighbours 2 U at 2.27 Å
F ×4 at 0.6667 0.3333 0.5613; neighbours 3 U at 2.48 Å
F ×12 at 0.0649 0.5325 0.1613; neighbours 2 U at 2.28 Å, 1 K at 3.14 Å
Volume 463.4 Å³ per formula unit, formation energy −12199 kJ/mol